Relaxed crystal structures (calculated, from a machine-learned potential, ±1.2 kcal/mol per atom)

### Li2MnH4S2O10
Space group P2_1/c (No. 14), 38 atoms in the conventional cell
Cell: a = 5.326 Å, b = 13.158 Å, c = 5.458 Å, β = 97.28 °
Li ×4 at 0.3403 0.8856 0.1748; neighbours 5 O at 2.00–2.14 Å
Mn ×2 at 0.0000 0.5000 0.0000; neighbours 6 O at 2.15–2.20 Å
H ×4 at 0.1187 0.7024 0.9911; neighbours 1 O at 0.98 Å
H ×4 at 0.3505 0.6512 0.1455; neighbours 1 O at 0.98 Å
S ×4 at 0.2316 0.1136 0.0180; neighbours 4 O at 1.46–1.49 Å
O ×4 at 0.0047 0.6712 0.5051; neighbours 1 S at 1.46 Å, 1 Li at 2.05 Å
O ×4 at 0.2720 0.4327 0.2773; neighbours 1 S at 1.49 Å, 1 Li at 2.14 Å, 1 Mn at 2.15 Å
O ×4 at 0.2218 0.6407 0.0018; neighbours 2 H at 0.98 Å, 1 Li at 2.00 Å, 1 Mn at 2.20 Å
O ×4 at 0.2210 0.0310 0.2013; neighbours 1 S at 1.48 Å, 1 Li at 2.03 Å, 1 Mn at 2.17 Å
O ×4 at 0.4546 0.1773 0.0908; neighbours 1 S at 1.47 Å, 1 Li at 2.09 Å
Volume 189.7 Å³ per formula unit, formation energy -764 kcal/mol

### LiMnH4S2O10
Space group P1 (No. 1), 36 atoms in the conventional cell
Cell: a = 5.512 Å, b = 7.539 Å, c = 9.774 Å, α = 106.94 °, β = 94.90 °, γ = 110.75 °
Li ×1 at 0.4286 0.4761 0.0125; neighbours 5 O at 1.93–2.10 Å
Li ×1 at 0.8675 0.6752 0.6329; neighbours 4 O at 1.90–2.07 Å
Mn ×1 at 0.5234 0.0197 0.7514; neighbours 6 O at 1.88–2.23 Å
Mn ×1 at 0.5025 0.0152 0.2502; neighbours 6 O at 1.89–2.29 Å
H ×1 at 0.6354 0.4124 0.8209; neighbours 1 O at 0.98 Å
H ×1 at 0.3502 0.2966 0.7249; neighbours 1 O at 0.98 Å
H ×1 at 0.4367 0.6449 0.5845; neighbours 1 O at 0.98 Å
H ×1 at 0.4852 0.6621 0.7503; neighbours 1 O at 0.98 Å
H ×1 at 0.3101 0.2980 0.2487; neighbours 1 O at 0.97 Å
H ×1 at 0.3095 0.2795 0.4032; neighbours 1 O at 0.97 Å
H ×1 at 0.7936 0.7823 0.1999; neighbours 1 O at 0.97 Å
H ×1 at 0.5792 0.6915 0.2782; neighbours 1 O at 0.97 Å
S ×1 at 0.8478 0.2475 0.0751; neighbours 4 O at 1.43–1.51 Å
S ×1 at 0.1738 0.7819 0.4314; neighbours 4 O at 1.44–1.51 Å
S ×1 at 0.8828 0.2401 0.5723; neighbours 4 O at 1.44–1.51 Å
S ×1 at 0.1657 0.7703 0.9227; neighbours 4 O at 1.44–1.53 Å
O ×1 at 0.7338 0.0729 0.9322; neighbours 1 S at 1.51 Å, 1 Mn at 1.88 Å
O ×1 at 0.4648 0.3035 0.8104; neighbours 2 H at 0.98 Å, 1 Li at 2.09 Å, 1 Mn at 2.20 Å
O ×1 at 0.1315 0.3445 0.0898; neighbours 1 S at 1.45 Å, 1 Li at 1.93 Å
O ×1 at 0.5601 0.7223 0.6796; neighbours 2 H at 0.98 Å, 1 Li at 1.91 Å, 1 Mn at 2.23 Å
O ×1 at 0.3088 0.6459 0.4137; neighbours 1 S at 1.45 Å
O ×1 at 0.1872 0.8622 0.3073; neighbours 1 S at 1.50 Å, 1 Mn at 1.94 Å
O ×1 at 0.8130 0.1500 0.1907; neighbours 1 S at 1.51 Å, 1 Mn at 1.89 Å
O ×1 at 0.1645 0.3123 0.5718; neighbours 1 S at 1.45 Å
O ×1 at 0.3130 0.9640 0.5684; neighbours 1 S at 1.51 Å, 1 Mn at 1.89 Å
O ×1 at 0.3120 0.6411 0.9035; neighbours 1 S at 1.45 Å, 1 Li at 2.08 Å
O ×1 at 0.7096 0.3791 0.0891; neighbours 1 S at 1.43 Å, 1 Li at 2.10 Å
O ×1 at 0.7311 0.0738 0.4318; neighbours 1 S at 1.49 Å, 1 Mn at 1.92 Å
O ×1 at 0.8991 0.6933 0.4399; neighbours 1 S at 1.44 Å, 1 Li at 1.95 Å
O ×1 at 0.1935 0.8626 0.8022; neighbours 1 S at 1.53 Å, 1 Mn at 1.98 Å, 1 Li at 2.07 Å
O ×1 at 0.8447 0.1458 0.6894; neighbours 1 S at 1.51 Å, 1 Mn at 1.93 Å
O ×1 at 0.7835 0.3979 0.6010; neighbours 1 S at 1.44 Å, 1 Li at 1.90 Å
O ×1 at 0.4032 0.2698 0.3232; neighbours 2 H at 0.97 Å, 1 Mn at 2.12 Å
O ×1 at 0.8859 0.6669 0.9122; neighbours 1 S at 1.44 Å
O ×1 at 0.6036 0.7370 0.1947; neighbours 2 H at 0.97 Å, 1 Li at 2.07 Å, 1 Mn at 2.29 Å
O ×1 at 0.2826 0.9444 0.0629; neighbours 1 S at 1.49 Å, 1 Mn at 1.92 Å
Volume 177.6 Å³ per formula unit, formation energy -660 kcal/mol

### LiMnH8S2O12
Space group P1 (No. 1), 96 atoms in the conventional cell
Cell: a = 8.986 Å, b = 10.615 Å, c = 11.627 Å, α = 114.85 °, β = 111.55 °, γ = 90.21 °
Li: neighbours 3 to 5 O at 1.90–2.39 Å
Mn: neighbours 6 O at 1.86–2.31 Å
H: neighbours 1 O at 0.97–1.01 Å
S: neighbours 4 O at 1.44–1.54 Å
O: neighbours 0 to 1 S at 1.44–1.54 Å, 0 to 1 Li at 1.90–2.39 Å, 0 to 1 Mn at 1.86–2.31 Å, 0 to 2 H at 0.97–1.01 Å
Volume 229.9 Å³ per formula unit, formation energy -807 kcal/mol

### LiMoH6NO5
Space group Pbca (No. 61), 112 atoms in the conventional cell
Cell: a = 7.700 Å, b = 12.915 Å, c = 10.841 Å
Li ×8 at 0.5065 0.6769 0.5817; neighbours 4 O at 1.91–1.94 Å
Mo ×8 at 0.4307 0.6252 0.8793; neighbours 4 O at 1.75–1.77 Å
H ×8 at 0.3407 0.5314 0.4550; neighbours 1 O at 0.98 Å
H ×8 at 0.2456 0.6359 0.4753; neighbours 1 O at 0.98 Å
H ×8 at 0.7205 0.4271 0.8225; neighbours 1 N at 1.03 Å
H ×8 at 0.1157 0.9006 0.7748; neighbours 1 N at 1.03 Å
H ×8 at 0.3921 0.3568 0.6311; neighbours 1 N at 1.02 Å
H ×8 at 0.7552 0.8060 0.7723; neighbours 1 N at 1.03 Å
N ×8 at 0.1887 0.8722 0.7033; neighbours 4 H at 1.02–1.03 Å
O ×8 at 0.5490 0.6951 0.9924; neighbours 1 Mo at 1.77 Å, 1 Li at 1.94 Å
O ×8 at 0.4168 0.7015 0.7437; neighbours 1 Mo at 1.77 Å, 1 Li at 1.91 Å
O ×8 at 0.2176 0.5999 0.9317; neighbours 1 Mo at 1.77 Å, 1 Li at 1.91 Å
O ×8 at 0.5336 0.5073 0.8471; neighbours 1 Mo at 1.75 Å
O ×8 at 0.3611 0.6058 0.4624; neighbours 2 H at 0.98 Å, 1 Li at 1.94 Å
Volume 134.8 Å³ per formula unit, formation energy -429 kcal/mol

### RbLiMoHO4
Space group P2_1 (No. 4), 64 atoms in the conventional cell
Cell: a = 12.147 Å, b = 5.898 Å, c = 13.345 Å, β = 90.01 °
Rb ×2 at 0.3547 0.1020 0.8341; neighbours 7 O at 2.79–3.16 Å
Rb ×2 at 0.6437 0.8951 0.6668; neighbours 8 O at 2.76–3.69 Å, 5 H at 2.82–3.11 Å
Rb ×2 at 0.8566 0.3950 0.6670; neighbours 8 O at 2.76–3.69 Å, 5 H at 2.82–3.11 Å
Rb ×2 at 0.1452 0.6022 0.8341; neighbours 7 O at 2.79–3.16 Å
Li ×2 at 0.0835 0.8870 0.0396; neighbours 4 O at 1.97–2.08 Å
Li ×2 at 0.9227 0.1640 0.4524; neighbours 4 O at 1.95–2.10 Å
Li ×2 at 0.5774 0.6640 0.4525; neighbours 4 O at 1.95–2.10 Å
Li ×2 at 0.4165 0.3870 0.0396; neighbours 4 O at 1.97–2.08 Å
Mo ×2 at 0.1448 0.3870 0.0984; neighbours 4 O at 1.75–1.79 Å
Mo ×2 at 0.8534 0.6551 0.3963; neighbours 4 O at 1.75–1.79 Å
Mo ×2 at 0.6466 0.1552 0.3962; neighbours 4 O at 1.75–1.79 Å
Mo ×2 at 0.3552 0.8869 0.0985; neighbours 4 O at 1.75–1.79 Å
H ×2 at 0.8868 0.8536 0.6136; neighbours 2 Rb at 2.82–3.05 Å
H ×2 at 0.8816 0.8704 0.6688; neighbours 3 Rb at 2.82–3.11 Å
H ×2 at 0.6193 0.3710 0.6679; neighbours 1 H at 0.74 Å, 3 Rb at 2.82–3.11 Å
H ×2 at 0.3853 0.8532 0.3870; neighbours 1 H at 0.74 Å, 2 Rb at 2.82–3.04 Å
O ×2 at 0.0859 0.1297 0.1405; neighbours 1 Mo at 1.77 Å, 1 Li at 1.97 Å, 2 Rb at 2.83–3.00 Å
O ×2 at 0.9135 0.9135 0.3570; neighbours 1 Mo at 1.77 Å, 1 Li at 1.95 Å, 2 Rb at 2.81–2.87 Å
O ×2 at 0.5865 0.4136 0.3570; neighbours 1 Mo at 1.77 Å, 1 Li at 1.95 Å, 2 Rb at 2.82–2.87 Å
O ×2 at 0.4141 0.6296 0.1405; neighbours 1 Mo at 1.77 Å, 1 Li at 1.97 Å, 2 Rb at 2.83–3.00 Å
O ×2 at 0.3121 0.0438 0.2023; neighbours 1 Mo at 1.75 Å, 2 Rb at 2.76–2.83 Å
O ×2 at 0.6761 0.9962 0.2886; neighbours 1 Mo at 1.75 Å, 2 Rb at 2.79–2.87 Å
O ×2 at 0.8239 0.4960 0.2887; neighbours 1 Mo at 1.75 Å, 2 Rb at 2.79–2.87 Å
O ×2 at 0.1880 0.5439 0.2022; neighbours 1 Mo at 1.75 Å, 2 Rb at 2.76–2.83 Å
O ×2 at 0.4610 0.0458 0.0364; neighbours 1 Mo at 1.79 Å, 2 Li at 2.03–2.08 Å, 1 Rb at 3.01 Å
O ×2 at 0.5445 0.0113 0.4691; neighbours 1 Mo at 1.79 Å, 2 Li at 2.02–2.10 Å, 2 Rb at 2.98–3.69 Å
O ×2 at 0.9557 0.5114 0.4692; neighbours 1 Mo at 1.79 Å, 2 Li at 2.02–2.10 Å, 2 Rb at 2.98–3.69 Å
O ×2 at 0.0390 0.5458 0.0364; neighbours 1 Mo at 1.79 Å, 2 Li at 2.03–2.08 Å, 1 Rb at 3.01 Å
O ×2 at 0.2545 0.3342 0.0136; neighbours 1 Mo at 1.78 Å, 1 Li at 2.02 Å, 2 Rb at 3.02–3.16 Å
O ×2 at 0.7370 0.7113 0.4725; neighbours 1 Mo at 1.77 Å, 1 Li at 1.98 Å, 2 Rb at 3.03–3.51 Å
O ×2 at 0.7631 0.2113 0.4724; neighbours 1 Mo at 1.77 Å, 1 Li at 1.98 Å, 2 Rb at 3.03–3.51 Å
O ×2 at 0.2454 0.8342 0.0137; neighbours 1 Mo at 1.78 Å, 1 Li at 2.02 Å, 2 Rb at 3.02–3.16 Å
Volume 119.5 Å³ per formula unit, formation energy -356 kcal/mol

### LiH2N
Space group P2_12_12_1 (No. 19), 16 atoms in the conventional cell
Cell: a = 3.845 Å, b = 5.261 Å, c = 7.076 Å
Li ×4 at 0.2427 0.6599 0.0747; neighbours 3 N at 2.02 Å
H ×4 at 0.7420 0.5620 0.2558; neighbours 1 N at 1.03 Å
H ×4 at 0.7399 0.3574 0.0866; neighbours 1 N at 1.02 Å
N ×4 at 0.2427 0.9518 0.8887; neighbours 2 H at 1.02 Å, 3 Li at 2.02 Å
Volume 35.8 Å³ per formula unit, formation energy -46 kcal/mol

### Li2HN
Space group P4_2/m (No. 84), 16 atoms in the conventional cell
Cell: a = 4.841 Å, c = 5.246 Å
Li ×2 at 0.5000 0.5000 0.2500; neighbours 4 N at 2.17 Å
Li ×2 at 0.0000 0.0000 0.2500; neighbours 4 N at 2.14 Å
Li ×4 at 0.0000 0.5000 0.2134; neighbours 4 N at 2.03–2.29 Å
H ×4 at 0.7249 0.9601 0.0000; neighbours 1 N at 1.03 Å
N ×4 at 0.7501 0.2455 0.5000; neighbours 1 H at 1.03 Å, 8 Li at 2.03–2.29 Å
Volume 30.7 Å³ per formula unit, formation energy -49 kcal/mol

### LiH12N4
Space group I-43d (No. 220), 272 atoms in the conventional cell
Cell: a = 14.721 Å
Li ×16 at 0.8760 0.1240 0.6240; neighbours 4 N at 2.07 Å
H ×48 at 0.7764 0.2648 0.6747; neighbours 1 N at 1.02 Å
H ×48 at 0.8397 0.2319 0.4840; neighbours 1 N at 1.02 Å
H ×48 at 0.8337 0.1277 0.4477; neighbours 1 N at 1.02 Å
H ×48 at 0.9314 0.1752 0.4625; neighbours 1 N at 1.02 Å
N ×16 at 0.2945 0.7055 0.2055; neighbours 3 H at 1.02 Å, 1 Li at 2.08 Å
N ×48 at 0.8685 0.1692 0.4908; neighbours 3 H at 1.02 Å, 1 Li at 2.07 Å
Volume 199.4 Å³ per formula unit, formation energy -119 kcal/mol


### Li2HN
Space group R3m (No. 160), 12 atoms in the conventional cell
Cell: a = 3.559 Å, c = 8.953 Å
Li ×3 at 0.0000 0.0000 0.7172; neighbours 3 N at 2.07 Å
Li ×3 at 0.3333 0.6667 0.9201; neighbours 4 N at 2.05–2.26 Å
H ×3 at 0.0000 0.0000 0.9109; neighbours 1 N at 1.02 Å
N ×3 at 0.3333 0.6667 0.6915; neighbours 1 H at 1.02 Å, 7 Li at 2.05–2.26 Å
Volume 32.7 Å³ per formula unit, formation energy -44 kcal/mol

### Li15H9N8
Space group Pc (No. 7), 64 atoms in the conventional cell
Cell: a = 7.045 Å, b = 10.135 Å, c = 7.046 Å, β = 91.17 °
Li ×2 at 0.6243 0.3875 0.2323; neighbours 4 N at 2.10–2.25 Å
Li ×2 at 0.1721 0.8574 0.7542; neighbours 4 N at 2.03–2.52 Å
Li ×2 at 0.6350 0.8911 0.2885; neighbours 3 N at 2.05–2.10 Å
Li ×2 at 0.1290 0.3837 0.7654; neighbours 4 N at 2.10–2.39 Å
Li ×2 at 0.6270 0.1093 0.2126; neighbours 4 N at 1.95–2.24 Å
Li ×2 at 0.1406 0.6150 0.7258; neighbours 4 N at 1.97–2.12 Å
Li ×2 at 0.8832 0.2459 0.2710; neighbours 6 N at 2.13–2.54 Å
Li ×2 at 0.8907 0.1203 0.9963; neighbours 4 N at 2.12–2.19 Å
Li ×2 at 0.3224 0.4050 0.4946; neighbours 3 N at 2.02–2.06 Å
Li ×2 at 0.8682 0.8898 0.0149; neighbours 4 N at 2.09–2.37 Å
Li ×2 at 0.3802 0.6317 0.5068; neighbours 4 N at 2.11–2.30 Å
Li ×2 at 0.8833 0.3725 0.9911; neighbours 4 N at 2.09–2.25 Å
Li ×2 at 0.4212 0.0953 0.5042; neighbours 3 N at 2.01–2.14 Å
Li ×2 at 0.9198 0.5965 0.0022; neighbours 3 N at 1.96–2.05 Å
Li ×2 at 0.3756 0.8655 0.4991; neighbours 4 N at 2.14–2.27 Å
H ×2 at 0.7754 0.5471 0.2405; neighbours 1 N at 1.03 Å
H ×2 at 0.2763 0.0498 0.7428; neighbours 1 N at 1.03 Å
H ×2 at 0.4757 0.5660 0.2472; neighbours 1 N at 1.03 Å
H ×2 at 0.0004 0.0248 0.7551; neighbours 1 N at 1.03 Å
H ×2 at 0.1158 0.2047 0.8871; neighbours 1 N at 1.03 Å
H ×2 at 0.6454 0.3020 0.5825; neighbours 1 N at 1.02 Å
H ×2 at 0.1483 0.7967 0.0799; neighbours 1 N at 1.03 Å
H ×2 at 0.6347 0.6997 0.3934; neighbours 1 N at 1.03 Å
H ×2 at 0.5107 0.2619 0.4085; neighbours 1 N at 1.02 Å
N ×2 at 0.3978 0.0061 0.2502; neighbours 1 H at 1.03 Å, 7 Li at 1.95–2.27 Å
N ×2 at 0.8924 0.5137 0.7447; neighbours 1 H at 1.03 Å, 8 Li at 2.00–2.44 Å
N ×2 at 0.8655 0.0136 0.2532; neighbours 1 H at 1.03 Å, 8 Li at 1.96–2.52 Å
N ×2 at 0.3703 0.5040 0.7455; neighbours 1 H at 1.03 Å, 7 Li at 1.97–2.30 Å
N ×2 at 0.6386 0.2438 0.0148; neighbours 1 H at 1.03 Å, 8 Li at 1.95–2.47 Å
N ×2 at 0.1127 0.2668 0.4713; neighbours 1 H at 1.03 Å, 7 Li at 1.96–2.39 Å
N ×2 at 0.6398 0.7610 0.9696; neighbours 2 H at 1.02 Å, 5 Li at 2.09–2.25 Å
N ×2 at 0.1283 0.7439 0.5127; neighbours 1 H at 1.03 Å, 8 Li at 1.99–2.54 Å
Volume 251.5 Å³ per formula unit, formation energy -407 kcal/mol